## Relaxed crystal structures (computed, machine-learned potential, ±0.03 eV per atom)

C6IF7
Space group P2_1/c (No. 14), 112 atoms in the conventional cell
Cell: a = 22.607 Å, b = 9.008 Å, c = 7.686 Å, β = 99.70 °
C ×4; neighbours 2 C at 1.39 Å, 1 I at 2.06 Å
C ×4; neighbours 1 F at 1.32 Å, 2 C at 1.38 Å
C ×4; neighbours 1 F at 1.32 Å, 2 C at 1.39 Å
C ×4; neighbours 1 F at 1.33 Å, 2 C at 1.38 Å
C ×4; neighbours 1 F at 1.32 Å, 2 C at 1.39 Å
C ×4; neighbours 1 F at 1.32 Å, 2 C at 1.39 Å
C ×4; neighbours 1 F at 1.33 Å, 2 C at 1.38 Å
C ×4; neighbours 2 C at 1.39 Å, 1 I at 2.06 Å
C ×4; neighbours 1 F at 1.32 Å, 2 C at 1.38 Å
C ×4; neighbours 1 F at 1.33 Å, 2 C at 1.38 Å
C ×4; neighbours 1 F at 1.32 Å, 2 C at 1.38 Å
C ×4; neighbours 1 F at 1.32 Å, 2 C at 1.39 Å
I ×4; neighbours 2 F at 1.97–2.04 Å, 1 C at 2.06 Å
I ×4; neighbours 2 F at 1.96–2.04 Å, 1 C at 2.06 Å
F ×4; neighbours 1 C at 1.33 Å
F ×4; neighbours 1 I at 2.04 Å
F ×4; neighbours 1 C at 1.32 Å
F ×4; neighbours 1 I at 1.97 Å
F ×4; neighbours 1 C at 1.33 Å
F ×4; neighbours 1 I at 2.04 Å
F ×4; neighbours 1 I at 1.96 Å
F ×4; neighbours 1 C at 1.32 Å
F ×4; neighbours 1 C at 1.32 Å
F ×4; neighbours 1 C at 1.32 Å
F ×4; neighbours 1 C at 1.32 Å
F ×4; neighbours 1 C at 1.32 Å
F ×4; neighbours 1 C at 1.32 Å
F ×4; neighbours 1 C at 1.33 Å
Volume 192.9 Å³ per formula unit, formation energy -11.60 eV per formula unit

---

CIF7
Space group P2_1/c (No. 14), 36 atoms in the conventional cell
Cell: a = 7.059 Å, b = 8.333 Å, c = 8.529 Å, β = 100.41 °
C ×4; neighbours 3 F at 1.30 Å, 1 I at 2.22 Å
I ×4; neighbours 4 F at 1.90–1.93 Å, 1 C at 2.22 Å
F ×4; neighbours 1 C at 1.31 Å
F ×4; neighbours 1 C at 1.30 Å
F ×4; neighbours 1 C at 1.31 Å
F ×4; neighbours 1 I at 1.93 Å
F ×4; neighbours 1 I at 1.92 Å
F ×4; neighbours 1 I at 1.90 Å
F ×4; neighbours 1 I at 1.92 Å
Volume 123.3 Å³ per formula unit, formation energy -13.46 eV per formula unit

---

CIF5
Space group P1 (No. 1), 28 atoms in the conventional cell
Cell: a = 7.797 Å, b = 8.551 Å, c = 8.688 Å, α = 117.96 °, β = 91.17 °, γ = 116.66 °
C ×1; neighbours 2 F at 1.30 Å, 1 I at 2.15 Å
C ×1; neighbours 3 F at 1.31 Å, 1 I at 2.18 Å
C ×1; neighbours 2 F at 1.30 Å, 1 I at 2.15 Å
C ×1; neighbours 3 F at 1.31 Å, 1 I at 2.18 Å
I ×1; neighbours 4 F at 1.91–1.94 Å, 1 C at 2.15 Å
I ×1; neighbours 2 F at 1.97–1.99 Å, 1 C at 2.18 Å
I ×1; neighbours 2 F at 1.97–2.01 Å, 1 C at 2.15 Å
I ×1; neighbours 2 F at 1.99–2.00 Å, 1 C at 2.18 Å
F ×1; neighbours 1 I at 2.01 Å
F ×1; neighbours 1 C at 1.30 Å
F ×1; neighbours 1 I at 1.93 Å
F ×1; neighbours 1 I at 1.99 Å
F ×1; neighbours 1 C at 1.32 Å
F ×1; neighbours 1 I at 1.97 Å
F ×1; neighbours 1 I at 1.94 Å
F ×1; neighbours 1 I at 2.00 Å
F ×1; neighbours 1 I at 1.97 Å
F ×1; neighbours 1 C at 1.31 Å
F ×1; neighbours 1 C at 1.31 Å
F ×1; neighbours 1 C at 1.30 Å
F ×1; neighbours 1 C at 1.31 Å
F ×1; neighbours 1 C at 1.31 Å
F ×1; neighbours 1 I at 1.91 Å
F ×1; neighbours 1 I at 1.91 Å
F ×1; neighbours 1 C at 1.32 Å
F ×1; neighbours 1 C at 1.32 Å
F ×1; neighbours 1 C at 1.30 Å
F ×1; neighbours 1 I at 1.99 Å
Volume 109.3 Å³ per formula unit, formation energy -8.54 eV per formula unit

---

CN2IO6F3
Space group P2_1/c (No. 14), 52 atoms in the conventional cell
Cell: a = 10.044 Å, b = 8.645 Å, c = 8.573 Å, β = 104.89 °
C ×4; neighbours 3 F at 1.31 Å, 1 I at 2.21 Å
I ×4; neighbours 2 O at 2.07–2.19 Å, 1 C at 2.21 Å
N ×4; neighbours 3 O at 1.20–1.38 Å
N ×4; neighbours 3 O at 1.21–1.31 Å
O ×4; neighbours 1 N at 1.31 Å, 1 I at 2.19 Å
O ×4; neighbours 1 N at 1.21 Å
O ×4; neighbours 1 N at 1.21 Å
O ×4; neighbours 1 N at 1.20 Å
O ×4; neighbours 1 N at 1.38 Å, 1 I at 2.07 Å
O ×4; neighbours 1 N at 1.24 Å
F ×4; neighbours 1 C at 1.31 Å
F ×4; neighbours 1 C at 1.31 Å
F ×4; neighbours 1 C at 1.32 Å
Volume 179.8 Å³ per formula unit, formation energy -7.67 eV per formula unit

---

OsC8N3I4OF
Space group Pca2_1 (No. 29), 72 atoms in the conventional cell
Cell: a = 16.000 Å, b = 7.498 Å, c = 11.822 Å
Os ×4; neighbours 1 N at 1.75 Å, 1 F at 1.93 Å, 4 I at 2.68–2.74 Å
C ×4; neighbours 2 C at 1.42 Å, 1 I at 2.11 Å
C ×4; neighbours 1 N at 1.36 Å, 1 C at 1.58 Å
C ×4; neighbours 1 C at 1.42 Å, 1 N at 1.69 Å
C ×4; neighbours 3 C at 1.42–1.58 Å, 1 N at 1.51 Å
C ×4; neighbours 1 C at 1.22 Å, 1 I at 1.99 Å
C ×4; neighbours 1 N at 1.23 Å, 1 C at 1.31 Å
C ×4; neighbours 2 C at 1.31–1.45 Å, 1 I at 2.08 Å
C ×4; neighbours 1 C at 1.22 Å, 1 N at 1.32 Å
I ×4; neighbours 1 C at 2.08 Å, 1 Os at 2.68 Å
I ×4; neighbours 1 C at 1.99 Å, 1 Os at 2.74 Å
I ×4; neighbours 1 Os at 2.69 Å
I ×4; neighbours 1 C at 2.11 Å, 1 Os at 2.72 Å
N ×4; neighbours 1 O at 1.15 Å, 1 Os at 1.75 Å
N ×4; neighbours 3 C at 1.36–1.69 Å
N ×4; neighbours 2 C at 1.23–1.32 Å
O ×4; neighbours 1 N at 1.15 Å
F ×4; neighbours 1 Os at 1.93 Å
Volume 354.5 Å³ per formula unit, formation energy 14.85 eV per formula unit

---

K3InC12O12F18
Space group P-3 (No. 147), 46 atoms in the conventional cell
Cell: a = 9.942 Å, c = 7.352 Å
K ×1; neighbours 6 O at 2.78 Å, 6 F at 3.30 Å
K ×2; neighbours 3 O at 2.63 Å, 6 F at 2.79–3.18 Å
In ×1; neighbours 6 O at 2.15 Å
C ×6; neighbours 3 F at 1.33 Å, 1 C at 1.55 Å
C ×6; neighbours 2 O at 1.22–1.27 Å, 1 C at 1.55 Å
O ×6; neighbours 1 C at 1.27 Å, 1 In at 2.15 Å, 1 K at 2.78 Å
O ×6; neighbours 1 C at 1.22 Å, 1 K at 2.63 Å
F ×6; neighbours 1 C at 1.33 Å, 1 K at 3.30 Å
F ×6; neighbours 1 C at 1.33 Å, 1 K at 3.18 Å
F ×6; neighbours 1 C at 1.34 Å, 1 K at 2.79 Å
Volume 629.4 Å³ per formula unit, formation energy -78.29 eV per formula unit